Relaxed crystal structures (calculated, ±0.03 eV/atom)

### PNO
Space group I2_12_12_1 (No. 24), 12 atoms in the conventional cell
Cell: a = 4.399 Å, b = 4.727 Å, c = 6.991 Å
P ×4; neighbours 2 N at 1.56 Å, 2 O at 1.59 Å
N ×4; neighbours 2 P at 1.56 Å
O ×4; neighbours 2 P at 1.59 Å
Volume 36.3 Å³ per formula unit, formation energy -1.284 eV/atom

### PN2O4
Space group P2_1/c (No. 14), 28 atoms in the conventional cell
Cell: a = 8.858 Å, b = 4.635 Å, c = 9.418 Å, β = 97.66 °
P ×4; neighbours 4 O at 1.44–1.62 Å, 1 P at 2.35 Å
N ×4; neighbours 1 O at 1.20 Å, 1 N at 1.23 Å
N ×4; neighbours 1 N at 1.23 Å, 1 O at 1.47 Å
O ×4; neighbours 1 N at 1.47 Å, 1 P at 1.58 Å
O ×4; neighbours 1 P at 1.44 Å
O ×4; neighbours 2 P at 1.62 Å
O ×4; neighbours 1 N at 1.20 Å
Volume 95.8 Å³ per formula unit, formation energy -0.642 eV/atom